# Mixtures of solids and their lowest-energy products at 0 K (calculated)

Co2S3 + 2 Sc ⟶ 2 Co + Sc2S3   -819 ± 20 kJ/mol
AsI3 + Sm ⟶ As + SmI3   -515 ± 10 kJ/mol
CsI + Sc: no products of lower energy found
IrBr3 + Y ⟶ Ir + YBr3   -691 ± 10 kJ/mol
BaO + SiO2 ⟶ BaSiO3   -158 ± 8 kJ/mol
InI3 + BaI2: no products of lower energy found

2 IrI3 + 3 Fe = 2 Ir + 3 FeI2
Formation energies (kcal/mol): IrI3 -16.6; Fe 0.0; Ir 0.0; FeI2 -27.3.
ΔE = 2×(0.0) + 3×(-27.3) − 2×(-16.6) − 3×(0.0) ≈ -49 ± 5 kcal/mol

Ag2S + MnS: no products of lower energy found

ScBr3 + CoBr2: no products of lower energy found

Tm2Se3 + ZrSe2: no products of lower energy found

3 PdS2 + 4 Gd → 3 Pd + 2 Gd2S3   -21.02 ± 0.4 eV
3 CoBr2 + 2 Pm → 3 Co + 2 PmBr3   -10.21 ± 0.2 eV
AuF3 + Rh → Au + RhF3   -2.73 ± 0.1 eV